# Ternary oxides from TeO3 and oxides of the alkali metals (calculated, ±20 kJ/mol)

element,reaction,reaction energy per formula unit formed (kJ/mol)
Li,Li2O + TeO3 → Li2TeO4,-205
Na,Na2O + TeO3 → Na2TeO4,-304
K,K2O + TeO3 → K2TeO4,-340
Cs,Cs2O + TeO3 → Cs2TeO4,-372